# Mixtures of solids and their lowest-energy products at 0 K (computed)

Pm2Se3 + SrSe: no products of lower energy found
CO2 + Pd: no products of lower energy found
Al2Te3 + TiTe2: no products of lower energy found
6 Y2S3 + 18 GeS → 9 Ge + 4 GeS2 + Y12Ge5S28   -100 ± 130 kJ/mol
LuF3 + CaF2: no products of lower energy found
FeF2 + Mg → Fe + MgF2   -413 ± 8 kJ/mol

---

SbF3 + CoF2: no products of lower energy found

CdS + Np2S5: no products of lower energy found

TaF5 + ZrF4: no products of lower energy found

In2Te3 + 2 Dy ⟶ 2 In + Dy2Te3
Formation energies (eV): In2Te3 -1.97; Dy 0.00; In 0.00; Dy2Te3 -8.27.
ΔE = 2×(0.00) + 1×(-8.27) − 1×(-1.97) − 2×(0.00) = -6.30 ± 0.3 eV

3 LiF + AlF3 ⟶ Li3AlF6
Formation energies (eV): LiF -6.424; AlF3 -15.703; Li3AlF6 -35.254.
ΔE = 1×(-35.254) − 3×(-6.424) − 1×(-15.703) ≈ -0.28 ± 0.07 eV

AcN + Ho ⟶ Ac + HoN
Formation energies (eV): AcN -2.334; Ho 0.000; Ac 0.000; HoN -3.826.
ΔE = 1×(0.000) + 1×(-3.826) − 1×(-2.334) − 1×(0.000) ≈ -1.49 ± 0.3 eV

---

MoS2 + 2 Mn ⟶ Mo + 2 MnS   -38 ± 4 kcal/mol
2 IrTe2 + 3 Pt ⟶ 2 Ir + Pt3Te4   -12 ± 8 kcal/mol
HoBr3 + TiBr4: no products of lower energy found
US3 + 2 Lu ⟶ 2 LuS + US   -144 ± 12 kcal/mol
6 HBr + 2 La ⟶ 3 H2 + 2 LaBr3   -343 ± 17 kcal/mol
Li2S + MnS: no products of lower energy found
SbF3 + PrF3: no products of lower energy found
SrTe + WTe2: no products of lower energy found
2 EuCl3 + Zn ⟶ 2 EuCl2 + ZnCl2   -51 ± 4 kcal/mol
LuF3 + IrF3: no products of lower energy found